# Crystal structures (computed, from a machine-learned potential, ±5 kJ/mol per atom)

### HfPt3
Space group P6_3/mmc (No. 194), 16 atoms in the conventional cell
Cell: a = 5.622 Å, c = 9.196 Å
Hf ×2 at 0.0000 0.0000 0.0000; neighbours 12 Pt at 2.81–2.83 Å, 6 Hf at 3.98 Å
Hf ×2 at 0.3333 0.6667 0.2500; neighbours 12 Pt at 2.81 Å, 6 Hf at 3.98 Å
Pt ×6 at 0.5000 0.0000 0.0000; neighbours 8 Pt at 2.81 Å, 4 Hf at 2.81 Å
Pt ×6 at 0.8303 0.6607 0.2500; neighbours 8 Pt at 2.76–2.86 Å, 4 Hf at 2.81–2.83 Å
Volume 62.9 Å³ per formula unit, formation energy -427 kJ/mol

---

### Hf2Pt3
Space group I4/mmm (No. 139), 10 atoms in the conventional cell
Cell: a = 3.435 Å, c = 14.598 Å
Hf ×4 at 0.0000 0.0000 0.8897; neighbours 9 Pt at 2.73–2.91 Å, 5 Hf at 3.22–3.43 Å
Pt ×2 at 0.0000 0.0000 0.5000; neighbours 2 Pt at 2.86 Å, 8 Hf at 2.91 Å
Pt ×4 at 0.5000 0.5000 0.8044; neighbours 5 Hf at 2.73–2.83 Å, 5 Pt at 2.86–2.90 Å
Volume 86.1 Å³ per formula unit, formation energy -541 kJ/mol

---

### HfPt3
Space group Pm-3m (No. 221), 4 atoms in the conventional cell
Cell: a = 3.977 Å
Hf ×1 at 0.5000 0.5000 0.5000; neighbours 12 Pt at 2.81 Å, 6 Hf at 3.98 Å
Pt ×3 at 0.0000 0.0000 0.5000; neighbours 4 Hf at 2.81 Å, 8 Pt at 2.81 Å
Volume 62.9 Å³ per formula unit, formation energy -427 kJ/mol